## Crystal structures (calculated, ±5 kJ/mol per atom)

### PdCr3N
Space group Pm-3m (No. 221), 5 atoms in the conventional cell
Cell: a = 3.886 Å
Cr ×3 at 0.0000 0.5000 0.0000; neighbours 2 N at 1.94 Å, 4 Pd at 2.75 Å, 8 Cr at 2.75 Å
Pd ×1 at 0.5000 0.5000 0.5000; neighbours 12 Cr at 2.75 Å
N ×1 at 0.0000 0.0000 0.0000; neighbours 6 Cr at 1.94 Å
Volume 58.7 Å³ per formula unit, formation energy -131 kJ/mol
Same arrangement of atoms: AlFe3O, Yb3InC, GaFe3N, Lu3PbC

### Sn2S3O12
Space group P1 (No. 1), 34 atoms in the conventional cell
Cell: a = 8.826 Å, b = 8.844 Å, c = 8.899 Å, α = 90.22 °, β = 119.64 °, γ = 119.85 °
Sn ×1 at 0.7241 0.8627 0.5837; neighbours 6 O at 2.33–2.82 Å
Sn ×1 at 0.2849 0.6432 0.9266; neighbours 6 O at 2.38–2.49 Å
Sn ×1 at 0.2726 0.1351 0.4093; neighbours 6 O at 2.01–2.03 Å
Sn ×1 at 0.7023 0.3515 0.0544; neighbours 6 O at 2.00–2.04 Å
S ×1 at 0.7674 0.5255 0.7351; neighbours 4 O at 1.44–1.49 Å
S ×1 at 0.5311 0.0993 0.2726; neighbours 4 O at 1.43–1.51 Å
S ×1 at 0.8407 0.7424 0.2730; neighbours 4 O at 1.43–1.51 Å
S ×1 at 0.2101 0.2436 0.7363; neighbours 4 O at 1.44–1.49 Å
S ×1 at 0.4938 0.9683 0.7355; neighbours 4 O at 1.44–1.49 Å
S ×1 at 0.1713 0.4280 0.2684; neighbours 4 O at 1.43–1.52 Å
O ×1 at 0.9393 0.5769 0.7181; neighbours 1 S at 1.44 Å, 1 Sn at 2.39 Å
O ×1 at 0.8830 0.6130 0.2179; neighbours 1 S at 1.51 Å, 1 Sn at 2.00 Å
O ×1 at 0.3754 0.9940 0.5594; neighbours 1 S at 1.49 Å, 1 Sn at 2.03 Å
O ×1 at 0.5301 0.0913 0.8823; neighbours 1 S at 1.49 Å, 1 Sn at 2.03 Å
O ×1 at 0.7590 0.6817 0.7710; neighbours 1 S at 1.46 Å, 1 Sn at 2.33 Å
O ×1 at 0.3249 0.0503 0.2408; neighbours 1 S at 1.51 Å, 1 Sn at 2.01 Å
O ×1 at 0.6012 0.2695 0.2156; neighbours 1 S at 1.51 Å, 1 Sn at 2.00 Å
O ×1 at 0.1962 0.5228 0.1425; neighbours 1 S at 1.44 Å, 1 Sn at 2.47 Å
O ×1 at 0.9170 0.7784 0.4626; neighbours 1 S at 1.43 Å, 1 Sn at 2.77 Å
O ×1 at 0.3190 0.5430 0.4570; neighbours 1 S at 1.43 Å, 1 Sn at 2.82 Å
O ×1 at 0.6189 0.6708 0.1493; neighbours 1 S at 1.44 Å, 1 Sn at 2.49 Å
O ×1 at 0.9680 0.9153 0.2417; neighbours 1 S at 1.51 Å, 1 Sn at 2.01 Å
O ×1 at 0.0914 0.0796 0.7733; neighbours 1 S at 1.46 Å, 1 Sn at 2.33 Å
O ×1 at 0.5635 0.3796 0.5615; neighbours 1 S at 1.49 Å, 1 Sn at 2.03 Å
O ×1 at 0.4416 0.3522 0.8860; neighbours 1 S at 1.49 Å, 1 Sn at 2.04 Å
O ×1 at 0.7940 0.4450 0.8856; neighbours 1 S at 1.49 Å, 1 Sn at 2.03 Å
O ×1 at 0.1813 0.1847 0.5620; neighbours 1 S at 1.49 Å, 1 Sn at 2.03 Å
O ×1 at 0.3613 0.7796 0.7204; neighbours 1 S at 1.44 Å, 1 Sn at 2.39 Å
O ×1 at 0.6969 0.0174 0.7739; neighbours 1 S at 1.46 Å, 1 Sn at 2.35 Å
O ×1 at 0.1875 0.2696 0.2398; neighbours 1 S at 1.51 Å, 1 Sn at 2.01 Å
O ×1 at 0.6856 0.1426 0.4623; neighbours 1 S at 1.43 Å, 1 Sn at 2.81 Å
O ×1 at 0.4822 0.9501 0.1499; neighbours 1 S at 1.44 Å, 1 Sn at 2.49 Å
O ×1 at 0.1401 0.3627 0.7194; neighbours 1 S at 1.44 Å, 1 Sn at 2.38 Å
O ×1 at 0.9444 0.3304 0.2127; neighbours 1 S at 1.52 Å, 1 Sn at 2.00 Å
Volume 247.0 Å³ per formula unit, formation energy -2524 kJ/mol

### WS2O8
Space group Pbca (No. 61), 88 atoms in the conventional cell
Cell: a = 9.084 Å, b = 12.951 Å, c = 9.358 Å
W ×8 at 0.8959 0.3733 0.3556; neighbours 6 O at 1.99–2.07 Å
S ×8 at 0.9321 0.7798 0.4227; neighbours 4 O at 1.41–1.51 Å
S ×8 at 0.3094 0.0157 0.3500; neighbours 4 O at 1.41–1.51 Å
O ×8 at 0.3043 0.0237 0.5103; neighbours 1 S at 1.50 Å, 1 W at 2.01 Å
O ×8 at 0.0163 0.1359 0.4957; neighbours 1 S at 1.41 Å
O ×8 at 0.5278 0.1765 0.4778; neighbours 1 S at 1.48 Å, 1 W at 2.07 Å
O ×8 at 0.7333 0.2768 0.4111; neighbours 1 S at 1.51 Å, 1 W at 2.00 Å
O ×8 at 0.2780 0.4217 0.3183; neighbours 1 S at 1.48 Å, 1 W at 2.05 Å
O ×8 at 0.0343 0.4884 0.3114; neighbours 1 S at 1.51 Å, 1 W at 1.99 Å
O ×8 at 0.9873 0.7805 0.2701; neighbours 1 S at 1.51 Å, 1 W at 1.99 Å
O ×8 at 0.2642 0.1063 0.2791; neighbours 1 S at 1.41 Å
Volume 137.6 Å³ per formula unit, formation energy -1572 kJ/mol

### Li4Mn3FeB4O12
Space group P1 (No. 1), 48 atoms in the conventional cell
Cell: a = 5.157 Å, b = 5.157 Å, c = 20.423 Å, α = 90.77 °, β = 90.77 °, γ = 119.78 °
Li ×1 at 0.6780 0.6542 0.3322; neighbours 4 O at 1.88–1.99 Å
Li ×1 at 0.6518 0.6745 0.0840; neighbours 4 O at 1.88–1.99 Å
Li ×1 at 0.6764 0.6494 0.8348; neighbours 4 O at 1.86–2.01 Å
Li ×1 at 0.6518 0.6800 0.5830; neighbours 4 O at 1.86–2.01 Å
Li ×1 at 0.3467 0.3365 0.2069; neighbours 4 O at 1.90–2.04 Å
Li ×1 at 0.3406 0.3525 0.4568; neighbours 4 O at 1.90–2.03 Å
Li ×1 at 0.3487 0.3378 0.7091; neighbours 4 O at 1.90–2.03 Å
Li ×1 at 0.3339 0.3431 0.9593; neighbours 4 O at 1.90–2.04 Å
Mn ×1 at 0.6761 0.0082 0.4402; neighbours 5 O at 2.05–2.25 Å
Mn ×1 at 0.6650 0.9994 0.9435; neighbours 5 O at 2.06–2.24 Å
Mn ×1 at 0.3249 0.0068 0.5658; neighbours 5 O at 2.06–2.23 Å
Mn ×1 at 0.0024 0.3219 0.8177; neighbours 5 O at 2.06–2.23 Å
Mn ×1 at 0.0050 0.6707 0.1922; neighbours 5 O at 2.05–2.25 Å
Mn ×1 at 0.0024 0.6702 0.6916; neighbours 5 O at 2.05–2.24 Å
Fe ×1 at 0.3164 0.0026 0.0675; neighbours 5 O at 1.98–2.20 Å
Fe ×1 at 0.0072 0.3196 0.3155; neighbours 5 O at 1.97–2.20 Å
B ×1 at 0.9974 0.3370 0.0643; neighbours 3 O at 1.38 Å
B ×1 at 0.0001 0.3450 0.5621; neighbours 3 O at 1.37–1.39 Å
B ×1 at 0.6660 0.0027 0.1877; neighbours 3 O at 1.37–1.39 Å
B ×1 at 0.6649 0.0038 0.6880; neighbours 3 O at 1.37–1.39 Å
B ×1 at 0.3414 0.0008 0.3125; neighbours 3 O at 1.38 Å
B ×1 at 0.3407 0.9967 0.8139; neighbours 3 O at 1.37–1.39 Å
B ×1 at 0.0075 0.6692 0.4358; neighbours 3 O at 1.37–1.39 Å
B ×1 at 0.9992 0.6618 0.9399; neighbours 3 O at 1.37–1.39 Å
O ×1 at 0.9327 0.2461 0.2089; neighbours 1 B at 1.38 Å, 1 Li at 1.95 Å, 1 Mn at 2.06 Å, 1 Fe at 2.20 Å
O ×1 at 0.9320 0.2463 0.7096; neighbours 1 B at 1.38 Å, 1 Li at 1.96 Å, 2 Mn at 2.07–2.23 Å
O ×1 at 0.7412 0.0668 0.0504; neighbours 1 B at 1.38 Å, 1 Li at 1.97 Å, 1 Fe at 2.08 Å, 1 Mn at 2.20 Å
O ×1 at 0.9769 0.5842 0.0833; neighbours 1 B at 1.38 Å, 1 Li at 1.95 Å, 1 Fe at 2.03 Å, 1 Mn at 2.25 Å
O ×1 at 0.7491 0.0705 0.5472; neighbours 1 B at 1.39 Å, 1 Li at 1.97 Å, 2 Mn at 2.09–2.20 Å
O ×1 at 0.9665 0.5823 0.5833; neighbours 1 B at 1.38 Å, 1 Li at 1.92 Å, 2 Mn at 2.09–2.24 Å
O ×1 at 0.4219 0.0377 0.1724; neighbours 1 B at 1.39 Å, 1 Li at 1.90 Å, 1 Mn at 2.09 Å, 1 Fe at 2.19 Å
O ×1 at 0.7305 0.6422 0.4286; neighbours 1 B at 1.37 Å, 2 Li at 1.92–1.99 Å, 1 Mn at 2.05 Å
O ×1 at 0.4217 0.0404 0.6725; neighbours 1 B at 1.39 Å, 1 Li at 1.90 Å, 2 Mn at 2.10–2.22 Å
O ×1 at 0.7225 0.6345 0.9323; neighbours 1 B at 1.37 Å, 2 Li at 1.91–2.01 Å, 1 Mn at 2.06 Å
O ×1 at 0.6393 0.7259 0.1806; neighbours 1 B at 1.37 Å, 2 Li at 1.91–1.99 Å, 1 Mn at 2.05 Å
O ×1 at 0.6373 0.7270 0.6804; neighbours 1 B at 1.37 Å, 2 Li at 1.92–2.01 Å, 1 Mn at 2.05 Å
O ×1 at 0.3644 0.2769 0.3050; neighbours 1 B at 1.38 Å, 2 Li at 1.88–2.04 Å, 1 Fe at 1.97 Å
O ×1 at 0.3737 0.2752 0.8062; neighbours 1 B at 1.37 Å, 2 Li at 1.86–2.03 Å, 1 Mn at 2.06 Å
O ×1 at 0.2738 0.3602 0.0572; neighbours 1 B at 1.38 Å, 2 Li at 1.88–2.04 Å, 1 Fe at 1.98 Å
O ×1 at 0.5885 0.9805 0.3316; neighbours 1 B at 1.38 Å, 1 Li at 1.95 Å, 1 Fe at 2.03 Å, 1 Mn at 2.25 Å
O ×1 at 0.2783 0.3780 0.5540; neighbours 1 B at 1.37 Å, 2 Li at 1.86–2.03 Å, 1 Mn at 2.06 Å
O ×1 at 0.5780 0.9630 0.8351; neighbours 1 B at 1.38 Å, 1 Li at 1.92 Å, 2 Mn at 2.09–2.24 Å
O ×1 at 0.0427 0.4253 0.4204; neighbours 1 B at 1.39 Å, 1 Li at 1.90 Å, 1 Mn at 2.09 Å, 1 Fe at 2.19 Å
O ×1 at 0.0356 0.4184 0.9244; neighbours 1 B at 1.39 Å, 1 Li at 1.90 Å, 2 Mn at 2.10–2.22 Å
O ×1 at 0.2504 0.9358 0.4575; neighbours 1 B at 1.38 Å, 1 Li at 1.96 Å, 2 Mn at 2.07–2.23 Å
O ×1 at 0.2422 0.9290 0.9610; neighbours 1 B at 1.38 Å, 1 Li at 1.95 Å, 1 Mn at 2.06 Å, 1 Fe at 2.20 Å
O ×1 at 0.0711 0.7443 0.2988; neighbours 1 B at 1.39 Å, 1 Li at 1.97 Å, 1 Fe at 2.08 Å, 1 Mn at 2.20 Å
O ×1 at 0.0663 0.7460 0.7988; neighbours 1 B at 1.39 Å, 1 Li at 1.97 Å, 2 Mn at 2.09–2.21 Å
Volume 235.6 Å³ per formula unit, formation energy -5622 kJ/mol

### HoAsS
Space group P2_1/m (No. 11), 6 atoms in the conventional cell
Cell: a = 3.813 Å, b = 3.783 Å, c = 8.329 Å, β = 90.72 °
Ho ×2 at 0.2593 0.2500 0.7101; neighbours 5 S at 2.77–2.81 Å, 4 As at 3.03–3.09 Å
As ×2 at 0.7796 0.2500 0.9976; neighbours 4 As at 2.53–2.85 Å, 4 Ho at 3.03–3.09 Å
S ×2 at 0.2455 0.2500 0.3732; neighbours 5 Ho at 2.77–2.81 Å
Volume 60.1 Å³ per formula unit, formation energy -524 kJ/mol

### Na2Cr2H4O9
Space group P2_1 (No. 4), 68 atoms in the conventional cell
Cell: a = 6.051 Å, b = 10.679 Å, c = 12.581 Å, β = 94.89 °
Na ×2 at 0.1814 0.7990 0.7267; neighbours 6 O at 2.33–2.44 Å
Na ×2 at 0.6135 0.7706 0.9701; neighbours 6 O at 2.39–2.49 Å
Na ×2 at 0.1519 0.3130 0.5178; neighbours 6 O at 2.32–2.43 Å
Na ×2 at 0.4601 0.8006 0.2548; neighbours 6 O at 2.34–2.42 Å
Cr ×2 at 0.3361 0.6173 0.4878; neighbours 4 O at 1.62–1.78 Å
Cr ×2 at 0.6485 0.6171 0.6969; neighbours 4 O at 1.61–1.81 Å
Cr ×2 at 0.9374 0.6095 0.1666; neighbours 4 O at 1.62–1.79 Å
Cr ×2 at 0.1420 0.5624 0.9519; neighbours 4 O at 1.61–1.79 Å
H ×2 at 0.3852 0.9688 0.0804; neighbours 1 O at 0.97 Å
H ×2 at 0.2075 0.8673 0.0689; neighbours 1 O at 0.97 Å
H ×2 at 0.3006 0.9284 0.5438; neighbours 1 O at 0.97 Å
H ×2 at 0.0970 0.0024 0.5726; neighbours 1 O at 0.97 Å
H ×2 at 0.4738 0.9809 0.8213; neighbours 1 O at 0.97 Å
H ×2 at 0.6523 0.8984 0.7790; neighbours 1 O at 0.97 Å
H ×2 at 0.1706 0.4797 0.7082; neighbours 1 O at 0.97 Å
H ×2 at 0.0768 0.3501 0.7300; neighbours 1 O at 0.97 Å
O ×2 at 0.3788 0.6454 0.6278; neighbours 2 Cr at 1.78–1.81 Å, 1 Na at 2.43 Å
O ×2 at 0.0778 0.6451 0.4512; neighbours 1 Cr at 1.62 Å, 1 Na at 2.32 Å
O ×2 at 0.5014 0.7071 0.4277; neighbours 1 Cr at 1.62 Å, 2 Na at 2.39–2.43 Å
O ×2 at 0.3933 0.4717 0.4667; neighbours 1 Cr at 1.62 Å, 1 Na at 2.36 Å
O ×2 at 0.8192 0.7211 0.6571; neighbours 1 Cr at 1.62 Å, 2 Na at 2.43 Å
O ×2 at 0.6169 0.6286 0.8226; neighbours 1 Cr at 1.61 Å, 1 Na at 2.40 Å
O ×2 at 0.7212 0.4769 0.6679; neighbours 1 Cr at 1.61 Å, 1 Na at 2.42 Å
O ×2 at 0.9242 0.6245 0.0246; neighbours 2 Cr at 1.79 Å, 1 Na at 2.49 Å
O ×2 at 0.1062 0.7140 0.2197; neighbours 1 Cr at 1.62 Å, 1 Na at 2.34 Å
O ×2 at 0.0186 0.4694 0.2001; neighbours 1 Cr at 1.62 Å, 1 Na at 2.41 Å
O ×2 at 0.6879 0.6352 0.1988; neighbours 1 Cr at 1.62 Å, 1 Na at 2.38 Å
O ×2 at 0.3772 0.6002 0.0133; neighbours 1 Cr at 1.61 Å, 1 Na at 2.41 Å
O ×2 at 0.1187 0.6221 0.8334; neighbours 1 Cr at 1.62 Å, 1 Na at 2.37 Å
O ×2 at 0.1171 0.4109 0.9465; neighbours 1 Cr at 1.63 Å, 1 Na at 2.39 Å
O ×2 at 0.3670 0.8788 0.0777; neighbours 2 H at 0.97 Å, 2 Na at 2.39 Å
O ×2 at 0.1561 0.9180 0.5705; neighbours 2 H at 0.97 Å, 2 Na at 2.33–2.37 Å
O ×2 at 0.5133 0.8937 0.8115; neighbours 2 H at 0.97 Å, 2 Na at 2.41 Å
O ×2 at 0.1926 0.3918 0.6945; neighbours 2 H at 0.97 Å, 2 Na at 2.35–2.37 Å
Volume 202.5 Å³ per formula unit, formation energy -2631 kJ/mol